## Crystal structure (computed, ±1.2 kcal/mol per atom)

### Ho2Au
Space group Pnma (No. 62), 12 atoms in the conventional cell
Cell: a = 6.967 Å, b = 4.851 Å, c = 8.830 Å
Ho ×4 at 0.4849 0.7500 0.6799; neighbours 5 Au at 2.94–3.54 Å, 10 Ho at 3.40–4.00 Å
Ho ×4 at 0.6531 0.2500 0.9209; neighbours 4 Au at 2.88–2.99 Å, 10 Ho at 3.40–4.61 Å
Au ×4 at 0.2587 0.7500 0.3995; neighbours 9 Ho at 2.88–3.54 Å
Volume 74.6 Å³ per formula unit, formation energy -44 kcal/mol